Relaxed crystal structures (calculated, ±3 kJ/mol per atom)

### Na2Cr2O7
Space group P-1 (No. 2), 22 atoms in the conventional cell
Cell: a = 6.802 Å, b = 6.931 Å, c = 7.115 Å, α = 113.18 °, β = 91.10 °, γ = 94.38 °
Na ×2; neighbours 7 O at 2.34–3.02 Å
Na ×2; neighbours 7 O at 2.35–3.01 Å
Cr ×2; neighbours 4 O at 1.62–1.79 Å
Cr ×2; neighbours 4 O at 1.61–1.78 Å
O ×2; neighbours 1 Cr at 1.62 Å, 2 Na at 2.47 Å
O ×2; neighbours 1 Cr at 1.62 Å, 2 Na at 2.40–2.42 Å
O ×2; neighbours 1 Cr at 1.62 Å, 2 Na at 2.34–2.61 Å
O ×2; neighbours 1 Cr at 1.61 Å, 2 Na at 2.34–2.52 Å
O ×2; neighbours 1 Cr at 1.63 Å, 3 Na at 2.36–3.01 Å
O ×2; neighbours 1 Cr at 1.61 Å, 2 Na at 2.35–3.02 Å
O ×2; neighbours 2 Cr at 1.78 Å, 1 Na at 2.47 Å
Volume 153.5 Å³ per formula unit, formation energy -1974 kJ/mol

### NaCr2O4
Space group Pnma (No. 62), 28 atoms in the conventional cell
Cell: a = 9.049 Å, b = 2.911 Å, c = 10.263 Å
Na ×4; neighbours 8 O at 2.30–2.53 Å
Cr ×4; neighbours 6 O at 1.86–1.97 Å
Cr ×4; neighbours 6 O at 1.95–2.03 Å
O ×4; neighbours 3 Cr at 1.86–1.96 Å, 2 Na at 2.47–2.53 Å
O ×4; neighbours 3 Cr at 1.90–1.97 Å, 2 Na at 2.36 Å
O ×4; neighbours 3 Cr at 1.95 Å, 2 Na at 2.30 Å
O ×4; neighbours 3 Cr at 1.94–2.03 Å, 2 Na at 2.53 Å
Volume 67.6 Å³ per formula unit, formation energy -1475 kJ/mol

### Na4CrO3
Space group Cc (No. 9), 32 atoms in the conventional cell
Cell: a = 10.737 Å, b = 5.762 Å, c = 8.529 Å, β = 115.86 °
Na ×4; neighbours 3 O at 2.21–2.30 Å
Na ×4; neighbours 4 O at 2.35–2.46 Å
Na ×4; neighbours 4 O at 2.36–2.80 Å
Na ×4; neighbours 4 O at 2.32–2.48 Å
Cr ×4; neighbours 3 O at 1.79–1.82 Å
O ×4; neighbours 1 Cr at 1.82 Å, 5 Na at 2.30–2.48 Å
O ×4; neighbours 1 Cr at 1.81 Å, 5 Na at 2.30–2.46 Å
O ×4; neighbours 1 Cr at 1.79 Å, 5 Na at 2.21–2.80 Å
Volume 118.7 Å³ per formula unit, formation energy -1190 kJ/mol

### Na4CrO4
Space group P-1 (No. 2), 18 atoms in the conventional cell
Cell: a = 5.667 Å, b = 5.671 Å, c = 8.588 Å, α = 81.26 °, β = 71.32 °, γ = 68.31 °
Na ×2; neighbours 5 O at 2.35–2.47 Å
Na ×2; neighbours 5 O at 2.35–2.44 Å
Na ×2; neighbours 4 O at 2.31–2.34 Å
Na ×2; neighbours 4 O at 2.28–2.32 Å
Cr ×2; neighbours 4 O at 1.76–1.80 Å
O ×2; neighbours 1 Cr at 1.76 Å, 3 Na at 2.28–2.31 Å
O ×2; neighbours 1 Cr at 1.80 Å, 5 Na at 2.34–2.37 Å
O ×2; neighbours 1 Cr at 1.79 Å, 5 Na at 2.32–2.44 Å
O ×2; neighbours 1 Cr at 1.79 Å, 5 Na at 2.33–2.47 Å
Volume 121.4 Å³ per formula unit, formation energy -1656 kJ/mol